# Crystal structure (computed, ±0.03 eV/atom)

### Li2MnF5
Space group Pna2_1 (No. 33), 32 atoms in the conventional cell
Cell: a = 8.258 Å, b = 6.228 Å, c = 7.248 Å
Li ×4; neighbours 4 F at 1.75–1.95 Å
Li ×4; neighbours 5 F at 1.85–2.26 Å
Mn ×4; neighbours 6 F at 1.81–2.09 Å
F ×4; neighbours 1 Mn at 1.84 Å, 2 Li at 1.90–1.92 Å
F ×4; neighbours 1 Mn at 1.84 Å, 2 Li at 1.89–1.92 Å
F ×4; neighbours 1 Li at 1.85 Å, 2 Mn at 2.08 Å
F ×4; neighbours 1 Li at 1.75 Å, 1 Mn at 1.81 Å
F ×4; neighbours 3 Li at 1.90–2.26 Å, 1 Mn at 1.93 Å
Volume 93.2 Å³ per formula unit, formation energy -2.938 eV/atom